# Relaxed crystal structures (calculated, ±0.05 eV/atom)

PbHPO4
Space group Pc (No. 7), 14 atoms in the conventional cell
Cell: a = 4.659 Å, b = 6.686 Å, c = 5.752 Å, β = 97.01 °
P ×2 at 0.9899 0.7029 0.2559; neighbours 4 O at 1.52–1.58 Å
H ×2 at 0.0155 0.0322 0.5248; neighbours 1 O at 1.01 Å
Pb ×2 at 0.5033 0.3013 0.2249; neighbours 6 O at 2.31–2.98 Å
O ×2 at 0.7532 0.5774 0.1172; neighbours 1 P at 1.53 Å, 2 Pb at 2.31–2.54 Å
O ×2 at 0.2411 0.4273 0.8652; neighbours 1 P at 1.53 Å, 2 Pb at 2.38–2.42 Å
O ×2 at 0.8739 0.8330 0.4396; neighbours 1 P at 1.52 Å, 1 Pb at 2.68 Å
O ×2 at 0.1231 0.1593 0.5725; neighbours 1 H at 1.01 Å, 1 P at 1.58 Å, 1 Pb at 2.98 Å
Volume 88.9 Å³ per formula unit, formation energy -1.950 eV/atom

CoV2O6
Space group C2/m (No. 12), 18 atoms in the conventional cell
Cell: a = 9.221 Å, b = 3.472 Å, c = 6.651 Å, β = 111.12 °
V ×4 at 0.8035 0.5000 0.8411; neighbours 6 O at 1.67–2.70 Å
Co ×2 at 0.5000 0.0000 0.5000; neighbours 6 O at 1.97–2.18 Å
O ×4 at 0.6920 0.5000 0.0633; neighbours 3 V at 1.84–2.08 Å
O ×4 at 0.5387 0.0000 0.2273; neighbours 2 V at 1.67–2.70 Å, 1 Co at 1.97 Å
O ×4 at 0.8495 0.0000 0.3899; neighbours 1 V at 1.67 Å, 2 Co at 2.18 Å
Volume 99.3 Å³ per formula unit, formation energy -2.137 eV/atom

Ca5MgN4
Space group Pmmn (No. 59), 20 atoms in the conventional cell, origin choice 2
Cell: a = 7.555 Å, b = 7.891 Å, c = 5.838 Å
Ca ×8 at 0.0017 0.5510 0.2549; neighbours 4 N at 2.40–2.57 Å
Ca ×2 at 0.2500 0.7500 0.7955; neighbours 4 N at 2.34–2.41 Å
Mg ×2 at 0.7500 0.7500 0.7797; neighbours 4 N at 2.17–2.26 Å
N ×4 at 0.5098 0.7500 0.5761; neighbours 1 Mg at 2.17 Å, 5 Ca at 2.34–2.57 Å
N ×4 at 0.2500 0.4904 0.0113; neighbours 1 Mg at 2.26 Å, 5 Ca at 2.40–2.48 Å
Volume 174.0 Å³ per formula unit, formation energy -0.745 eV/atom

Li4V3O8
Space group P2_1/m (No. 11), 30 atoms in the conventional cell
Cell: a = 6.050 Å, b = 3.941 Å, c = 11.646 Å, β = 102.03 °
Li ×2 at 0.3120 0.2500 0.3899; neighbours 5 O at 1.93–2.32 Å
Li ×2 at 0.4647 0.2500 0.6812; neighbours 6 O at 1.99–2.25 Å
Li ×2 at 0.0378 0.7500 0.2958; neighbours 6 O at 1.96–2.28 Å
Li ×2 at 0.0903 0.2500 0.9522; neighbours 6 O at 1.98–2.28 Å
V ×2 at 0.7464 0.2500 0.1911; neighbours 6 O at 1.74–2.07 Å
V ×2 at 0.6114 0.2500 0.9192; neighbours 6 O at 1.65–2.18 Å
V ×2 at 0.8169 0.2500 0.4548; neighbours 6 O at 1.69–2.23 Å
O ×2 at 0.2938 0.2500 0.8206; neighbours 3 V at 1.99–2.02 Å, 3 Li at 2.10–2.17 Å
O ×2 at 0.9870 0.2500 0.3025; neighbours 2 V at 1.74–2.23 Å, 3 Li at 2.00–2.02 Å
O ×2 at 0.8644 0.7500 0.4516; neighbours 3 V at 1.99 Å, 3 Li at 2.25–2.32 Å
O ×2 at 0.5551 0.7500 0.9320; neighbours 4 V at 2.01–2.18 Å, 1 Li at 2.28 Å
O ×2 at 0.4234 0.7500 0.6779; neighbours 2 V at 1.89–2.01 Å, 3 Li at 1.93–1.99 Å
O ×2 at 0.2378 0.7500 0.1834; neighbours 1 V at 1.65 Å, 3 Li at 1.96–2.26 Å
O ×2 at 0.3164 0.7500 0.4315; neighbours 1 V at 1.69 Å, 4 Li at 2.03–2.06 Å
O ×2 at 0.1371 0.7500 0.9477; neighbours 2 V at 1.89–1.93 Å, 3 Li at 1.98 Å
Volume 135.8 Å³ per formula unit, formation energy -2.484 eV/atom